# Lowest-energy products of mixtures of solids, 0 K (computed, machine-learned potential)

AcCl3 + Sn: no products of lower energy found
Na2Se + Bi2Se3 = 2 NaBiSe2   -0.64 ± 0.2 eV

---

AcCl3 + 3 Rb → Ac + 3 RbCl   -199 ± 13 kJ/mol
NH3 + SmN: no products of lower energy found
HgS + Sc2S3: no products of lower energy found
Fe2O3 + MoO2: no products of lower energy found
AlBr3 + GaBr3: no products of lower energy found
Na2Se + Ca → 2 Na + CaSe   -79 ± 15 kJ/mol

---

AcCl3 + RhCl3: no products of lower energy found

TaF5 + RuF3: no products of lower energy found

---

AcCl3 + Tm: no products of lower energy found
Yb2S3 + Tm2S3: no products of lower energy found
TbI3 + LuI3: no products of lower energy found
Rb2Te + Pr: no products of lower energy found

---

AcCl3 + Mn: no products of lower energy found

In2Se3 + ZrSe2: no products of lower energy found

ThBr4 + HgBr2: no products of lower energy found

3 OsCl4 + 4 Re -> 3 Os + 4 ReCl3
Formation energies (kcal/mol): OsCl4 -57.5; Re 0.0; Os 0.0; ReCl3 -69.9.
ΔE = 3×(0.0) + 4×(-69.9) − 3×(-57.5) − 4×(0.0) ≈ -107 ± 9 kcal/mol

P2O5 + Ir: no products of lower energy found

SiF4 + Xe: no products of lower energy found

2 RuTe2 + As2Te3 -> 5 Te + 2 RuAsTe
Formation energies (kcal/mol): RuTe2 -30; As2Te3 -1; Te 0; RuAsTe -34.
ΔE = 5×(0) + 2×(-34) − 2×(-30) − 1×(-1) = -7 ± 10 kcal/mol

3 TlCl + Ce -> 3 Tl + CeCl3
Formation energies (kcal/mol): TlCl -48.4; Ce 0.0; Tl 0.0; CeCl3 -253.0.
ΔE = 3×(0.0) + 1×(-253.0) − 3×(-48.4) − 1×(0.0) ≈ -108 ± 3 kcal/mol

---

# Polymorphs of Ac3Cl (±7 meV/atom)

A) C2/m, 157.0 Å³ per formula unit, relative energy 16 meV/atom
   Ac: 2 Cl at 3.05–3.12 Å
   Ac: 2 Cl at 3.05 Å
   Cl: 6 Ac at 3.05–3.12 Å

B) Immm, 152.1 Å³ per formula unit, relative energy 0 meV/atom
   Ac: 2 Cl at 3.10 Å
   Ac: 2 Cl at 2.99 Å
   Cl: 6 Ac at 2.99–3.10 Å